# Polymorphs of WN2S2O2 (computed, machine-learned potential, ±1.1 kcal/mol)

1) C2/c, 150.7 Å³ per formula unit, relative energy 0.0 kcal/mol
   W: 2 O at 1.71 Å, 4 S at 2.32–3.29 Å
   S: 1 S at 2.10 Å, 2 W at 2.32–3.29 Å
   N: 1 N at 1.09 Å
   O: 1 W at 1.71 Å
2) P-1, 113.4 Å³ per formula unit, relative energy 60.6 kcal/mol
   W: 3 O at 1.70–1.94 Å, 1 N at 2.03 Å, 3 S at 2.58–2.77 Å
   S: 1 N at 1.64 Å, 1 W at 2.58 Å
   S: 1 N at 1.79 Å, 2 W at 2.73–2.77 Å
   N: 1 N at 1.25 Å, 1 S at 1.64 Å, 1 W at 2.03 Å
   N: 1 N at 1.25 Å, 1 S at 1.79 Å
   O: 1 W at 1.70 Å
   O: 2 W at 1.92–1.94 Å